## Relaxed crystal structures (calculated, from a machine-learned potential, ±1.2 kcal/mol per atom)

### RuPt
Space group P4/mmm (No. 123), 2 atoms in the conventional cell
Cell: a = 2.706 Å, c = 3.877 Å
Ru ×1 at 0.5000 0.5000 0.0000; neighbours 4 Ru at 2.71 Å, 8 Pt at 2.72 Å
Pt ×1 at 0.0000 0.0000 0.5000; neighbours 4 Pt at 2.71 Å, 8 Ru at 2.72 Å
Volume 28.4 Å³ per formula unit, formation energy 3 kcal/mol

### Tm2RuPt
Space group Fm-3m (No. 225), 16 atoms in the conventional cell
Cell: a = 6.728 Å
Tm ×8 at 0.2500 0.2500 0.7500; neighbours 4 Pt at 2.91 Å, 4 Ru at 2.91 Å, 6 Tm at 3.36 Å
Ru ×4 at 0.5000 0.5000 0.5000; neighbours 8 Tm at 2.91 Å, 6 Pt at 3.36 Å
Pt ×4 at 0.5000 0.0000 0.5000; neighbours 8 Tm at 2.91 Å, 6 Ru at 3.36 Å
Volume 76.1 Å³ per formula unit, formation energy -77 kcal/mol

### PtS2
Space group P-3m1 (No. 164), 3 atoms in the conventional cell
Cell: a = 3.520 Å, c = 5.172 Å
Pt ×1 at 0.0000 0.0000 0.0000; neighbours 6 S at 2.38 Å
S ×2 at 0.6667 0.3333 0.7615; neighbours 3 Pt at 2.38 Å
Volume 55.5 Å³ per formula unit, formation energy -26 kcal/mol

### PtS
Space group P4_2/m (No. 84), 16 atoms in the conventional cell
Cell: a = 6.390 Å, c = 6.578 Å
Pt ×2 at 0.0000 0.0000 0.2500; neighbours 4 S at 2.33 Å
Pt ×2 at 0.0000 0.5000 0.5000; neighbours 4 S at 2.30 Å
Pt ×4 at 0.5291 0.2561 0.5000; neighbours 4 S at 2.32–2.34 Å
S ×8 at 0.8056 0.3069 0.2726; neighbours 4 Pt at 2.30–2.34 Å
Volume 33.6 Å³ per formula unit, formation energy -18 kcal/mol

### PtSeS
Space group P3m1 (No. 156), 3 atoms in the conventional cell
Cell: a = 3.609 Å, c = 5.186 Å
Pt ×1 at 0.3333 0.6667 0.0078; neighbours 3 S at 2.41 Å, 3 Se at 2.47 Å
Se ×1 at 0.0000 0.0000 0.7516; neighbours 3 Pt at 2.47 Å
S ×1 at 0.6667 0.3333 0.2407; neighbours 3 Pt at 2.41 Å
Volume 58.5 Å³ per formula unit, formation energy -26 kcal/mol

### Tl2Pt5S6
Space group P2_1/c (No. 14), 26 atoms in the conventional cell
Cell: a = 6.924 Å, b = 6.919 Å, c = 12.253 Å, β = 115.91 °
Tl ×4 at 0.3329 0.2084 0.9500; neighbours 4 S at 3.03–3.52 Å
Pt ×4 at 0.5010 0.6877 0.7445; neighbours 4 S at 2.29–2.36 Å
Pt ×4 at 0.0007 0.9281 0.7682; neighbours 4 S at 2.30–2.37 Å
Pt ×2 at 0.0000 0.0000 0.5000; neighbours 4 S at 2.29–2.37 Å
S ×4 at 0.8392 0.1579 0.6108; neighbours 3 Pt at 2.34–2.37 Å, 2 Tl at 3.30–3.32 Å
S ×4 at 0.7432 0.0654 0.3077; neighbours 4 Pt at 2.29–2.34 Å, 1 Tl at 3.52 Å
S ×4 at 0.7454 0.9402 0.8405; neighbours 3 Pt at 2.30–2.36 Å, 1 Tl at 3.03 Å
Volume 264.0 Å³ per formula unit, formation energy -121 kcal/mol

### Y2Pt2S7
Space group Fd-3m (No. 227), 88 atoms in the conventional cell, origin choice 2
Cell: a = 12.074 Å
Y ×16 at 0.7500 0.0000 0.2500; neighbours 8 S at 2.61–2.91 Å
Pt ×16 at 0.0000 0.0000 0.0000; neighbours 6 S at 2.37 Å
S ×48 at 0.5860 0.3750 0.8750; neighbours 2 Pt at 2.37 Å, 2 Y at 2.91 Å
S ×8 at 0.8750 0.3750 0.8750; neighbours 4 Y at 2.61 Å
Volume 220.0 Å³ per formula unit, formation energy -311 kcal/mol

### Pt3Sb
Space group I4/mmm (No. 139), 8 atoms in the conventional cell
Cell: a = 4.006 Å, c = 8.098 Å
Sb ×2 at 0.5000 0.5000 0.5000; neighbours 12 Pt at 2.83–2.85 Å
Pt ×4 at 0.0000 0.5000 0.2500; neighbours 8 Pt at 2.83–2.85 Å, 4 Sb at 2.85 Å
Pt ×2 at 0.5000 0.5000 0.0000; neighbours 4 Sb at 2.83 Å, 8 Pt at 2.85 Å
Volume 65.0 Å³ per formula unit, formation energy -10 kcal/mol